Crystal structures (computed, from a machine-learned potential, ±1.2 kcal/mol per atom)

Li7BiN4
Space group P-43n (No. 218), 96 atoms in the conventional cell
Cell: a = 9.958 Å
Li ×6 at 0.5000 0.5000 0.0000; neighbours 4 N at 2.16 Å
Li ×6 at 0.5000 0.0000 0.7500; neighbours 4 N at 2.16 Å
Li ×8 at 0.7545 0.2455 0.7545; neighbours 4 N at 2.12–2.18 Å
Li ×12 at 0.0000 0.0000 0.7297; neighbours 4 N at 2.08–2.27 Å
Li ×24 at 0.0051 0.2300 0.7509; neighbours 4 N at 2.06–2.28 Å
Bi ×2 at 0.0000 0.0000 0.0000; neighbours 4 N at 2.12 Å
Bi ×6 at 0.0000 0.5000 0.7500; neighbours 4 N at 2.12 Å
N ×8 at 0.8773 0.1227 0.8773; neighbours 7 Li at 2.08–2.27 Å, 1 Bi at 2.12 Å
N ×24 at 0.8778 0.3754 0.6279; neighbours 7 Li at 2.06–2.28 Å, 1 Bi at 2.12 Å
Volume 123.4 Å³ per formula unit, formation energy -77 kcal/mol

---

LiAgF3
Space group Cc (No. 9), 20 atoms in the conventional cell
Cell: a = 8.826 Å, b = 5.771 Å, c = 5.871 Å, β = 125.43 °
Li ×4 at 0.9321 0.2586 0.5961; neighbours 4 F at 1.83–2.08 Å
Ag ×4 at 0.7378 0.7546 0.4608; neighbours 6 F at 2.05–2.59 Å
F ×4 at 0.8499 0.9035 0.2733; neighbours 1 Li at 1.83 Å, 2 Ag at 2.05–2.48 Å
F ×4 at 0.9843 0.5663 0.7256; neighbours 1 Li at 1.88 Å, 2 Ag at 2.10 Å
F ×4 at 0.6756 0.3482 0.2357; neighbours 2 Li at 1.91–2.08 Å, 2 Ag at 2.07–2.59 Å
Volume 60.9 Å³ per formula unit, formation energy -220 kcal/mol

Crystal structure (±0.05 eV/atom)

### Rb3CrH6O6
Space group R-3c (No. 167), 96 atoms in the conventional cell
Cell: a = 11.043 Å, c = 11.279 Å
Rb ×18 at 0.0402 0.3333 0.5833
Cr ×6 at 0.0000 0.0000 0.5000
H ×36 at 0.9090 0.8536 0.1756
O ×36 at 0.5244 0.1816 0.4385
Volume 198.5 Å³ per formula unit, formation energy −1.549 eV/atom
Same arrangement of atoms: K3CrH6O6, Rb3ScH6O6